Relaxed crystal structures (computed, from a machine-learned potential, ±1.2 kcal/mol per atom)

### CaHfO3
Space group Pm-3m (No. 221), 5 atoms in the conventional cell
Cell: a = 4.076 Å
Ca ×1 at 0.5000 0.5000 0.5000
Hf ×1 at 0.0000 0.0000 0.0000
O ×3 at 0.0000 0.0000 0.5000
Volume 67.7 Å³ per formula unit, formation energy -409 kcal/mol
Same arrangement of atoms: BePrO3, TmGeO3, ThWO3, CsScBr3

### LaCoSb2
Space group P4/nmm (No. 129), 8 atoms in the conventional cell, origin choice 2
Cell: a = 4.346 Å, c = 10.129 Å
La ×2 at 0.7500 0.7500 0.7459
Co ×2 at 0.2500 0.7500 0.5000
Sb ×2 at 0.2500 0.7500 0.0000
Sb ×2 at 0.7500 0.7500 0.3686
Volume 95.7 Å³ per formula unit, formation energy -74 kcal/mol
Same arrangement of atoms: GdCuSb2, CeCoSb2, SmNiSb2, PrCoSb2

---

Relaxed crystal structures (±5 kJ/mol per atom)

### Na3HfZrSi2PO12
Space group P1 (No. 1), 120 atoms in the conventional cell
Cell: a = 9.034 Å, b = 9.035 Å, c = 22.195 Å, α = 89.35 °, β = 89.34 °, γ = 60.21 °
Na: neighbours 6 to 8 O at 2.36–3.05 Å
Hf: neighbours 6 O at 1.96–2.19 Å
Zr: neighbours 6 O at 1.96–2.21 Å
Si: neighbours 4 O at 1.61–1.63 Å
P: neighbours 4 O at 1.53–1.54 Å
O: neighbours 0 to 1 P at 1.53–1.54 Å, 0 to 1 Zr at 1.96–2.21 Å, 0 to 3 Na at 2.36–3.05 Å, 0 to 1 Si at 1.61–1.63 Å, 0 to 1 Hf at 1.96–2.19 Å
Volume 262.0 Å³ per formula unit, formation energy -5971 kJ/mol

### Cu3V2H6O11
Space group P-1 (No. 2), 22 atoms in the conventional cell
Cell: a = 5.853 Å, b = 6.053 Å, c = 7.189 Å, α = 93.66 °, β = 93.78 °, γ = 118.89 °
V ×2 at 0.5018 0.0005 0.7471; neighbours 4 O at 1.66–1.78 Å
Cu ×1 at 0.0000 0.0000 0.0000; neighbours 6 O at 1.93–2.34 Å
Cu ×1 at 0.5000 0.5000 0.0000; neighbours 6 O at 1.91–2.38 Å
Cu ×1 at 0.0000 0.5000 0.0000; neighbours 6 O at 1.92–2.44 Å
H ×2 at 0.1394 0.3003 0.7437; neighbours 1 O at 0.99 Å
H ×2 at 0.3018 0.2973 0.4617; neighbours 1 O at 0.97 Å
H ×2 at 0.0430 0.2959 0.4248; neighbours 1 O at 0.97 Å
O ×1 at 0.5000 0.0000 0.5000; neighbours 2 V at 1.78 Å
O ×2 at 0.1466 0.3103 0.8825; neighbours 1 H at 0.99 Å, 3 Cu at 1.91–1.93 Å
O ×2 at 0.6719 0.8570 0.8248; neighbours 1 V at 1.70 Å, 2 Cu at 1.99–2.38 Å
O ×2 at 0.1941 0.8382 0.7967; neighbours 1 V at 1.66 Å, 2 Cu at 2.34–2.44 Å
O ×2 at 0.3541 0.6888 0.1458; neighbours 1 V at 1.74 Å, 2 Cu at 1.99–2.01 Å
O ×2 at 0.1876 0.3459 0.5220; neighbours 2 H at 0.97 Å
Volume 221.2 Å³ per formula unit, formation energy -3060 kJ/mol

### SrH6Cl2O11
Space group P2_1/c (No. 14), 160 atoms in the conventional cell
Cell: a = 8.854 Å, b = 13.431 Å, c = 16.436 Å, β = 117.03 °
Sr ×4 at 0.5184 0.2397 0.3404; neighbours 9 O at 2.51–2.73 Å, 1 Cl at 3.79 Å
Sr ×4 at 0.0120 0.2602 0.3369; neighbours 9 O at 2.53–2.76 Å
H ×4 at 0.9972 0.0462 0.4114; neighbours 1 O at 0.97 Å
H ×4 at 0.0069 0.1163 0.4871; neighbours 1 O at 0.96 Å
H ×4 at 0.4349 0.4487 0.3996; neighbours 1 O at 0.96 Å
H ×4 at 0.5521 0.3932 0.4874; neighbours 1 O at 0.97 Å
H ×4 at 0.7097 0.1203 0.2603; neighbours 1 O at 0.97 Å
H ×4 at 0.6475 0.2116 0.1966; neighbours 1 O at 0.97 Å
H ×4 at 0.3213 0.0946 0.4160; neighbours 1 O at 0.97 Å
H ×4 at 0.3747 0.1872 0.4773; neighbours 1 O at 0.97 Å
H ×4 at 0.1590 0.2640 0.1983; neighbours 1 O at 0.97 Å
H ×4 at 0.1870 0.3690 0.2393; neighbours 1 O at 0.97 Å
H ×4 at 0.8699 0.3646 0.4637; neighbours 1 O at 0.97 Å
H ×4 at 0.7642 0.4146 0.3718; neighbours 1 O at 0.97 Å
Cl ×4 at 0.9121 0.0524 0.1507; neighbours 4 O at 1.43–1.44 Å
Cl ×4 at 0.7878 0.1305 0.5832; neighbours 4 O at 1.43–1.45 Å
Cl ×4 at 0.4021 0.4597 0.1788; neighbours 4 O at 1.42–1.46 Å, 1 Sr at 3.79 Å
Cl ×4 at 0.3182 0.3380 0.5820; neighbours 4 O at 1.43–1.44 Å
O ×4 at 0.9732 0.1137 0.4224; neighbours 2 H at 0.96 Å, 1 Sr at 2.53 Å
O ×4 at 0.3158 0.1835 0.1674; neighbours 1 Cl at 1.44 Å, 1 Sr at 2.69 Å
O ×4 at 0.4711 0.3829 0.4243; neighbours 2 H at 0.96 Å, 1 Sr at 2.51 Å
O ×4 at 0.8133 0.1824 0.6649; neighbours 1 Cl at 1.44 Å, 1 Sr at 2.68 Å
O ×4 at 0.5291 0.3884 0.2344; neighbours 1 Cl at 1.44 Å, 1 Sr at 2.68 Å
O ×4 at 0.7034 0.1926 0.2606; neighbours 2 H at 0.97 Å, 2 Sr at 2.60 Å
O ×4 at 0.3235 0.1667 0.4138; neighbours 2 H at 0.97 Å, 2 Sr at 2.70–2.76 Å
O ×4 at 0.1970 0.2991 0.2556; neighbours 2 H at 0.97 Å, 2 Sr at 2.60–2.66 Å
O ×4 at 0.8080 0.3505 0.3989; neighbours 2 H at 0.97 Å, 2 Sr at 2.73 Å
O ×4 at 0.7263 0.2009 0.5086; neighbours 1 Cl at 1.44 Å, 1 Sr at 2.58 Å
O ×4 at 0.0047 0.1085 0.2337; neighbours 1 Cl at 1.44 Å, 1 Sr at 2.63 Å
O ×4 at 0.1599 0.3057 0.5084; neighbours 1 Cl at 1.44 Å, 1 Sr at 2.58 Å
O ×4 at 0.9396 0.9481 0.1733; neighbours 1 Cl at 1.44 Å, 1 Sr at 2.58 Å
O ×4 at 0.4546 0.2828 0.5779; neighbours 1 Cl at 1.44 Å
O ×4 at 0.2931 0.4175 0.0925; neighbours 1 Cl at 1.42 Å
O ×4 at 0.9486 0.0916 0.5947; neighbours 1 Cl at 1.45 Å
O ×4 at 0.4852 0.5469 0.1678; neighbours 1 Cl at 1.44 Å, 1 Sr at 2.59 Å
O ×4 at 0.3048 0.4875 0.2267; neighbours 1 Cl at 1.46 Å
O ×4 at 0.7341 0.0740 0.1142; neighbours 1 Cl at 1.44 Å
O ×4 at 0.6680 0.0521 0.5643; neighbours 1 Cl at 1.43 Å
O ×4 at 0.3411 0.4422 0.5755; neighbours 1 Cl at 1.43 Å
O ×4 at 0.9729 0.0771 0.0863; neighbours 1 Cl at 1.43 Å
Volume 217.6 Å³ per formula unit, formation energy -1798 kJ/mol

### MgH13B2N3
Space group P2_1/c (No. 14), 76 atoms in the conventional cell
Cell: a = 7.860 Å, b = 8.941 Å, c = 8.582 Å, β = 95.00 °
Mg ×4 at 0.2084 0.0724 0.7714; neighbours 3 H at 1.98–2.09 Å, 3 N at 2.08–2.13 Å
B ×4 at 0.2920 0.2244 0.4602; neighbours 3 H at 1.22–1.24 Å, 1 N at 1.55 Å
B ×4 at 0.1450 0.7396 0.7395; neighbours 3 H at 1.22 Å, 1 N at 1.57 Å
H ×4 at 0.2794 0.2178 0.3150; neighbours 1 B at 1.24 Å, 1 Mg at 1.98 Å
H ×4 at 0.4412 0.2016 0.5037; neighbours 1 B at 1.22 Å
H ×4 at 0.2549 0.3518 0.5010; neighbours 1 B at 1.23 Å, 1 Mg at 2.09 Å
H ×4 at 0.1858 0.0089 0.4776; neighbours 1 N at 1.02 Å
H ×4 at 0.0476 0.1398 0.4971; neighbours 1 N at 1.02 Å
H ×4 at 0.2199 0.7788 0.6266; neighbours 1 B at 1.23 Å
H ×4 at 0.2383 0.6591 0.8237; neighbours 1 B at 1.22 Å
H ×4 at 0.0220 0.6652 0.6853; neighbours 1 B at 1.23 Å, 1 Mg at 2.06 Å
H ×4 at 0.9592 0.8968 0.8115; neighbours 1 N at 1.02 Å
H ×4 at 0.1024 0.8559 0.9503; neighbours 1 N at 1.02 Å
H ×4 at 0.5565 0.0774 0.7868; neighbours 1 N at 1.02 Å
H ×4 at 0.5005 0.9221 0.8678; neighbours 1 N at 1.02 Å
H ×4 at 0.4832 0.9381 0.6809; neighbours 1 N at 1.02 Å
N ×4 at 0.1704 0.1099 0.5296; neighbours 2 H at 1.02 Å, 1 B at 1.55 Å, 1 Mg at 2.10 Å
N ×4 at 0.0865 0.8781 0.8338; neighbours 2 H at 1.02 Å, 1 B at 1.57 Å, 1 Mg at 2.08 Å
N ×4 at 0.4657 0.9958 0.7805; neighbours 3 H at 1.02 Å, 1 Mg at 2.13 Å
Volume 150.2 Å³ per formula unit, formation energy -708 kJ/mol

### Ce2NBr3
Space group I4_1/a (No. 88), 96 atoms in the conventional cell, origin choice 2
Cell: a = 14.545 Å, c = 11.978 Å
Ce ×16 at 0.3725 0.9740 0.2470; neighbours 2 N at 2.34 Å, 6 Br at 3.00–4.03 Å
Ce ×16 at 0.1677 0.0923 0.3024; neighbours 2 N at 2.31–2.37 Å, 6 Br at 3.04–3.28 Å
Br ×16 at 0.3750 0.2902 0.6387; neighbours 3 Ce at 3.00–3.23 Å
Br ×16 at 0.1538 0.6718 0.4422; neighbours 4 Ce at 3.04–3.28 Å
Br ×16 at 0.9827 0.4232 0.1045; neighbours 5 Ce at 3.14–4.03 Å
N ×16 at 0.7206 0.4937 0.4014; neighbours 4 Ce at 2.31–2.37 Å
Volume 158.4 Å³ per formula unit, formation energy -1241 kJ/mol

### ZnMo2O4
Space group F-43m (No. 216), 56 atoms in the conventional cell
Cell: a = 8.524 Å
Zn ×4 at 0.7500 0.7500 0.7500; neighbours 4 O at 1.82 Å
Zn ×4 at 0.5000 0.5000 0.0000; neighbours 4 O at 2.00 Å
Mo ×16 at 0.3895 0.8895 0.8895; neighbours 6 O at 2.03–2.19 Å, 3 Mo at 2.66 Å
O ×16 at 0.6356 0.3644 0.8644; neighbours 1 Zn at 2.00 Å, 3 Mo at 2.19 Å
O ×16 at 0.6269 0.1269 0.1269; neighbours 1 Zn at 1.82 Å, 3 Mo at 2.03 Å
Volume 77.4 Å³ per formula unit, formation energy -1222 kJ/mol
Same arrangement of atoms: MgW2O4, ZnW2O4